Crystal structure (calculated, machine-learned potential, ±0.03 eV per atom)

### Ag3N5O6
Space group Cmc2_1 (No. 36), 56 atoms in the conventional cell
Cell: a = 13.242 Å, b = 5.732 Å, c = 9.352 Å
Ag ×4 at 0.0000 0.5880 0.9607
Ag ×8 at 0.6418 0.4029 0.3962
N ×4 at 0.0000 0.1690 0.1662
N ×8 at 0.6961 0.1294 0.1229
N ×4 at 0.5000 0.3648 0.7898
N ×4 at 0.5000 0.3028 0.5416
O ×8 at 0.6956 0.0762 0.9912
O ×8 at 0.8871 0.3392 0.6837
O ×8 at 0.7770 0.8474 0.6873
Volume 177.5 Å³ per formula unit, formation energy 0.23 eV per formula unit